# Crystal structures (computed, ±0.03 eV/atom)

Na3CaAl3Si3CO15
Space group P1 (No. 1), 52 atoms in the conventional cell
Cell: a = 5.692 Å, b = 11.292 Å, c = 11.418 Å, α = 65.94 °, β = 86.03 °, γ = 85.85 °
Na ×1 at 0.6636 0.0426 0.4751
Na ×1 at 0.1519 0.1146 0.4428
Na ×1 at 0.4808 0.4958 0.8518
Na ×1 at 0.9608 0.4791 0.8857
Na ×1 at 0.2896 0.4249 0.4919
Na ×1 at 0.7756 0.5342 0.5515
Ca ×1 at 0.6441 0.4247 0.2108
Ca ×1 at 0.0825 0.7866 0.7031
Al ×1 at 0.2972 0.0129 0.7559
Al ×1 at 0.7659 0.2709 0.7692
Al ×1 at 0.8056 0.7051 0.9769
Al ×1 at 0.2212 0.2502 0.0637
Al ×1 at 0.2576 0.6895 0.2642
Al ×1 at 0.7200 0.9685 0.2650
Si ×1 at 0.2620 0.2842 0.7712
Si ×1 at 0.7222 0.2461 0.0551
Si ×1 at 0.7945 0.0068 0.7505
Si ×1 at 0.2183 0.9740 0.2752
Si ×1 at 0.3077 0.7075 0.9695
Si ×1 at 0.7634 0.6747 0.2718
C ×1 at 0.1803 0.3602 0.3090
C ×1 at 0.6477 0.7160 0.6574
O ×1 at 0.4302 0.6884 0.6674
O ×1 at 0.2237 0.4607 0.2100
O ×1 at 0.9997 0.6057 0.3531
O ×1 at 0.5216 0.5970 0.3438
O ×1 at 0.7866 0.6520 0.1407
O ×1 at 0.2745 0.7232 0.1011
O ×1 at 0.2367 0.8309 0.2836
O ×1 at 0.0837 0.6406 0.9354
O ×1 at 0.5565 0.6253 0.9617
O ×1 at 0.7360 0.8212 0.2540
O ×1 at 0.4473 0.9936 0.3463
O ×1 at 0.9629 0.9935 0.3470
O ×1 at 0.9709 0.3195 0.3469
O ×1 at 0.8057 0.8575 0.8533
O ×1 at 0.3070 0.8465 0.8473
O ×1 at 0.7311 0.0940 0.1149
O ×1 at 0.2256 0.0858 0.1331
O ×1 at 0.7206 0.8290 0.6010
O ×1 at 0.5647 0.0385 0.6641
O ×1 at 0.0462 0.0166 0.6618
O ×1 at 0.2741 0.1316 0.8137
O ×1 at 0.9357 0.3124 0.0942
O ×1 at 0.4789 0.3091 0.0971
O ×1 at 0.7942 0.1080 0.8133
O ×1 at 0.7364 0.3128 0.8995
O ×1 at 0.2391 0.3248 0.8926
O ×1 at 0.0283 0.3491 0.6837
O ×1 at 0.5037 0.3484 0.6852
O ×1 at 0.8057 0.6206 0.7080
O ×1 at 0.3604 0.2948 0.3791
Volume 333.9 Å³ per formula unit, formation energy -2.859 eV/atom

---

Zn4Ta2S9O36
Space group P3c1 (No. 158), 102 atoms in the conventional cell
Cell: a = 8.358 Å, c = 22.799 Å
Ta ×2 at 0.6667 0.3333 0.9810
Ta ×2 at 0.3333 0.6667 0.3163
Zn ×2 at 0.0000 0.0000 0.3460
Zn ×2 at 0.0000 0.0000 0.6442
Zn ×2 at 0.6667 0.3333 0.6842
Zn ×2 at 0.3333 0.6667 0.0268
S ×6 at 0.2896 0.0060 0.2494
S ×6 at 0.9576 0.3273 0.5845
S ×6 at 0.6206 0.6696 0.9187
O ×6 at 0.2305 0.0809 0.2964
O ×6 at 0.7759 0.9475 0.6985
O ×6 at 0.8874 0.3929 0.6306
O ×6 at 0.4757 0.3331 0.0269
O ×6 at 0.5419 0.6842 0.9727
O ×6 at 0.1166 0.5919 0.3715
O ×6 at 0.0665 0.8412 0.3999
O ×6 at 0.9090 0.1363 0.5901
O ×6 at 0.6381 0.1216 0.7376
O ×6 at 0.6768 0.5258 0.9252
O ×6 at 0.2979 0.4496 0.0748
O ×6 at 0.2706 0.8219 0.2738
Volume 689.7 Å³ per formula unit, formation energy -1.780 eV/atom

---

DyBiO3
Space group R3m (No. 160), 15 atoms in the conventional cell
Cell: a = 6.228 Å, c = 7.909 Å
Dy ×3 at 0.3333 0.6667 0.4552
Bi ×3 at 0.6667 0.3333 0.5162
O ×9 at 0.9620 0.4810 0.3428
Volume 88.6 Å³ per formula unit, formation energy -2.484 eV/atom
Same arrangement of atoms: NiAsO3, NdBiO3, LiSnCl3, ScBiO3

---

Na2EuCl5
Space group Pnma (No. 62), 32 atoms in the conventional cell
Cell: a = 11.902 Å, b = 8.235 Å, c = 7.617 Å
Na ×8 at 0.1750 0.4979 0.0250
Eu ×4 at 0.9936 0.2500 0.4156
Cl ×4 at 0.9947 0.2500 0.0545
Cl ×4 at 0.6814 0.7500 0.1428
Cl ×4 at 0.2857 0.7500 0.8175
Cl ×8 at 0.4099 0.9541 0.1639
Volume 186.7 Å³ per formula unit, formation energy -2.258 eV/atom